## Crystal structure (calculated, ±0.7 kcal/mol per atom)

### NaCu3MnSe4
Space group P-43m (No. 215), 9 atoms in the conventional cell
Cell: a = 5.817 Å
Na ×1 at 0.5000 0.5000 0.5000; neighbours 4 Se at 2.69 Å
Mn ×1 at 0.0000 0.0000 0.0000; neighbours 4 Se at 2.35 Å
Cu ×3 at 0.0000 0.5000 0.0000; neighbours 4 Se at 2.47 Å
Se ×4 at 0.2330 0.2330 0.2330; neighbours 1 Mn at 2.35 Å, 3 Cu at 2.47 Å, 1 Na at 2.69 Å
Volume 196.9 Å³ per formula unit, formation energy -99 kcal/mol
Same arrangement of atoms: RbCu3SnSe4, RbCu3MnSe4, BaCu3ScSe4, SrCoCu3Se4


### Li5Mn3O8
Space group C2/m (No. 12), 32 atoms in the conventional cell
Cell: a = 10.073 Å, b = 5.627 Å, c = 5.693 Å, β = 124.35 °
Li ×2 at 0.0000 0.5000 0.5000; neighbours 6 O at 2.00–2.10 Å
Li ×4 at 0.2500 0.2500 0.0000; neighbours 6 O at 2.09–2.26 Å
Li ×2 at 0.0000 0.0000 0.5000; neighbours 6 O at 2.02–2.07 Å
Li ×2 at 0.0000 0.5000 0.0000; neighbours 6 O at 2.00–2.09 Å
Mn ×2 at 0.5000 0.5000 0.0000; neighbours 6 O at 1.91–2.16 Å
Mn ×4 at 0.2500 0.7500 0.5000; neighbours 6 O at 1.91–1.92 Å, 2 Mn at 2.81 Å
O ×4 at 0.2490 0.0000 0.7268; neighbours 2 Mn at 1.91 Å, 4 Li at 2.07–2.09 Å
O ×8 at 0.0211 0.2390 0.2583; neighbours 2 Mn at 1.91 Å, 4 Li at 2.00–2.26 Å
O ×4 at 0.2403 0.5000 0.7197; neighbours 3 Mn at 1.92–2.16 Å, 3 Li at 2.00–2.09 Å
Volume 133.2 Å³ per formula unit, formation energy -801 kcal/mol